Crystal structure (calculated, from a machine-learned potential, ±5 kJ/mol per atom)

Mg16Al12Ge
Space group I-43m (No. 217), 58 atoms in the conventional cell
Cell: a = 10.472 Å
Mg ×24 at 0.1427 0.5441 0.8573; neighbours 5 Al at 2.89–3.13 Å, 7 Mg at 3.06–3.15 Å
Mg ×8 at 0.6653 0.3347 0.3347; neighbours 1 Ge at 3.00 Å, 6 Al at 3.03 Å, 3 Mg at 3.06 Å
Al ×24 at 0.5914 0.7774 0.4086; neighbours 3 Al at 2.71–2.75 Å, 7 Mg at 2.89–3.13 Å
Ge ×2 at 0.5000 0.5000 0.5000; neighbours 4 Mg at 3.00 Å
Volume 574.3 Å³ per formula unit, formation energy -7 kJ/mol